## Crystal structure (calculated, ±5 kJ/mol per atom)

Mg14CrCu
Space group P-6m2 (No. 187), 16 atoms in the conventional cell
Cell: a = 6.251 Å, c = 9.959 Å
Mg ×3 at 0.9971 0.4986 0.0000; neighbours 10 Mg at 3.06–3.15 Å, 2 Cu at 3.13 Å
Mg ×3 at 0.0025 0.5012 0.5000; neighbours 10 Mg at 3.07–3.15 Å, 2 Cr at 3.13 Å
Mg ×6 at 0.1609 0.8391 0.2453; neighbours 1 Cu at 3.00 Å, 10 Mg at 3.02–3.23 Å, 1 Cr at 3.08 Å
Mg ×2 at 0.6667 0.3333 0.2518; neighbours 12 Mg at 3.07–3.13 Å
Cr ×1 at 0.0000 0.0000 0.5000; neighbours 12 Mg at 3.08–3.13 Å
Cu ×1 at 0.0000 0.0000 0.0000; neighbours 12 Mg at 3.00–3.13 Å
Volume 337.0 Å³ per formula unit, formation energy 125 kJ/mol